# Relaxed crystal structures (calculated, machine-learned potential, ±0.07 eV per atom)

RbMgCr3O8
Space group P1 (No. 1), 13 atoms in the conventional cell
Cell: a = 5.227 Å, b = 5.294 Å, c = 6.926 Å, α = 88.93 °, β = 88.96 °, γ = 64.58 °
Rb ×1; neighbours 10 O at 2.58–3.41 Å
Mg ×1; neighbours 4 O at 2.01–2.13 Å
Cr ×1; neighbours 4 O at 1.66–1.81 Å
Cr ×1; neighbours 4 O at 1.60–1.81 Å
Cr ×1; neighbours 6 O at 1.95–2.01 Å
O ×1; neighbours 2 Cr at 1.81–1.96 Å, 1 Mg at 2.01 Å, 1 Rb at 2.64 Å
O ×1; neighbours 2 Cr at 1.71–1.95 Å, 1 Rb at 2.60 Å
O ×1; neighbours 2 Cr at 1.66–1.98 Å, 1 Rb at 2.58 Å
O ×1; neighbours 2 Cr at 1.80–2.01 Å, 1 Mg at 2.02 Å, 1 Rb at 2.70 Å
O ×1; neighbours 2 Cr at 1.81–2.00 Å, 1 Mg at 2.07 Å
O ×1; neighbours 2 Cr at 1.65–1.97 Å
O ×1; neighbours 1 Cr at 1.60 Å, 3 Rb at 2.77–3.39 Å
O ×1; neighbours 1 Cr at 1.71 Å, 1 Mg at 2.13 Å, 3 Rb at 2.80–3.41 Å
Volume 173.0 Å³ per formula unit, formation energy -25.96 eV per formula unit

Tb12Os5C15
Space group P-62m (No. 189), 32 atoms in the conventional cell
Cell: a = 10.674 Å, c = 5.052 Å
Tb ×6; neighbours 6 C at 2.38–2.92 Å, 3 Os at 3.05–3.22 Å, 9 Tb at 3.42–3.75 Å
Tb ×3; neighbours 8 C at 2.55–2.82 Å, 4 Os at 3.17–3.84 Å, 11 Tb at 3.75–3.99 Å
Tb ×3; neighbours 4 C at 2.50–2.53 Å, 4 Os at 3.22 Å, 9 Tb at 3.49–3.99 Å
Os ×3; neighbours 3 C at 1.87–2.03 Å, 2 Os at 2.96 Å, 8 Tb at 3.05–3.84 Å
Os ×2; neighbours 3 C at 1.91 Å, 9 Tb at 3.17–3.22 Å
C ×6; neighbours 1 Os at 1.91 Å, 5 Tb at 2.50–2.82 Å
C ×3; neighbours 1 C at 1.33 Å, 1 Os at 1.87 Å, 4 Tb at 2.52–2.72 Å
C ×3; neighbours 1 C at 1.33 Å, 6 Tb at 2.53–2.92 Å
C ×3; neighbours 2 Os at 2.03 Å, 4 Tb at 2.38–2.53 Å
Volume 498.5 Å³ per formula unit, formation energy -13.14 eV per formula unit
Same arrangement of atoms: Sm12Os5C15, Dy12Os5C15, Pr12Re5C15, Er12Os5C15

Ca9CoP7O28
Space group R3c (No. 161), 270 atoms in the conventional cell
Cell: a = 10.290 Å, c = 36.903 Å
Ca ×18; neighbours 8 O at 2.30–2.73 Å
Ca ×18; neighbours 8 O at 2.31–2.62 Å
Ca ×18; neighbours 9 O at 2.38–2.87 Å
Co ×6; neighbours 6 O at 2.00–2.02 Å
P ×18; neighbours 4 O at 1.51–1.59 Å
P ×18; neighbours 4 O at 1.52–1.56 Å
P ×6; neighbours 4 O at 1.54 Å
O ×18; neighbours 1 P at 1.56 Å, 1 Co at 2.02 Å, 2 Ca at 2.45–2.49 Å
O ×18; neighbours 1 P at 1.52 Å, 3 Ca at 2.30–2.63 Å
O ×18; neighbours 1 P at 1.59 Å, 1 Co at 2.00 Å, 2 Ca at 2.49–2.50 Å
O ×18; neighbours 1 P at 1.54 Å, 3 Ca at 2.37–2.45 Å
O ×18; neighbours 1 P at 1.51 Å, 2 Ca at 2.33–2.59 Å
O ×18; neighbours 1 P at 1.52 Å, 3 Ca at 2.33–2.58 Å
O ×18; neighbours 1 P at 1.53 Å, 3 Ca at 2.38–2.59 Å
O ×18; neighbours 1 P at 1.52 Å, 3 Ca at 2.45–2.73 Å
O ×18; neighbours 1 P at 1.54 Å, 3 Ca at 2.31–2.87 Å
O ×6; neighbours 1 P at 1.54 Å, 3 Ca at 2.51 Å
Volume 564.0 Å³ per formula unit, formation energy -139.84 eV per formula unit
Same arrangement of atoms: Ca9CrP7O28, Ca9InP7O28, Sr9LuV7O28, Sr9TmV7O28

Mg2AcCe
Space group Fm-3m (No. 225), 16 atoms in the conventional cell
Cell: a = 7.975 Å
Ac ×4; neighbours 8 Mg at 3.45 Å, 6 Ce at 3.99 Å
Ce ×4; neighbours 8 Mg at 3.45 Å, 6 Ac at 3.99 Å
Mg ×8; neighbours 4 Ac at 3.45 Å, 4 Ce at 3.45 Å
Volume 126.8 Å³ per formula unit, formation energy -0.34 eV per formula unit
Same arrangement of atoms: Mg2LaEr, Be2PdPt, CaGdHg2, DyLuHg2

P2N4TeO14
Space group P1 (No. 1), 21 atoms in the conventional cell
Cell: a = 6.262 Å, b = 6.384 Å, c = 9.258 Å, α = 82.30 °, β = 72.75 °, γ = 65.68 °
Te ×1; neighbours 3 O at 2.02–2.33 Å
P ×1; neighbours 4 O at 1.46–1.70 Å
P ×1; neighbours 3 O at 1.45–1.60 Å, 1 N at 1.82 Å
N ×1; neighbours 2 O at 1.24–1.28 Å
N ×1; neighbours 2 O at 1.22 Å, 1 P at 1.82 Å
N ×1; neighbours 1 O at 1.07 Å
N ×1; neighbours 2 O at 1.14–1.56 Å
O ×1; neighbours 1 P at 1.46 Å
O ×1; neighbours 1 P at 1.45 Å
O ×1; neighbours 1 N at 1.28 Å, 1 Te at 2.10 Å
O ×1; neighbours 1 N at 1.23 Å
O ×1; neighbours 1 P at 1.47 Å
O ×1; neighbours 2 P at 1.55–1.70 Å
O ×1; neighbours 1 N at 1.07 Å
O ×1; neighbours 1 N at 1.14 Å
O ×1; neighbours 1 N at 1.22 Å
O ×1; neighbours 1 N at 1.24 Å, 1 Te at 2.33 Å
O ×1; neighbours 1 O at 1.48 Å, 1 P at 1.61 Å
O ×1; neighbours 1 O at 1.44 Å, 1 P at 1.60 Å
O ×1; neighbours 1 O at 1.48 Å, 1 Te at 2.02 Å
O ×1; neighbours 1 O at 1.44 Å, 1 N at 1.56 Å
Volume 322.1 Å³ per formula unit, formation energy -12.86 eV per formula unit

Zr2PS2
Space group Immm (No. 71), 10 atoms in the conventional cell
Cell: a = 3.455 Å, b = 3.704 Å, c = 14.592 Å
Zr ×4; neighbours 2 P at 2.53 Å, 5 S at 2.67–2.75 Å
P ×2; neighbours 4 Zr at 2.53 Å
S ×4; neighbours 5 Zr at 2.67–2.75 Å
Volume 93.4 Å³ per formula unit, formation energy -7.61 eV per formula unit

MoW2Te4Se2
Space group P3m1 (No. 156), 9 atoms in the conventional cell
Cell: a = 3.427 Å, c = 30.329 Å
Te ×1; neighbours 3 W at 2.70 Å
Te ×1; neighbours 3 Mo at 2.70 Å
Te ×1; neighbours 3 Mo at 2.70 Å
Te ×1; neighbours 3 W at 2.70 Å
Mo ×1; neighbours 6 Te at 2.70 Å, 6 Mo at 3.43 Å
W ×1; neighbours 6 Se at 2.56 Å
W ×1; neighbours 6 Te at 2.70 Å, 6 W at 3.43 Å
Se ×1; neighbours 3 W at 2.56 Å
Se ×1; neighbours 3 W at 2.56 Å
Volume 308.4 Å³ per formula unit, formation energy -2.82 eV per formula unit

CsCd13
Space group Fm-3c (No. 226), 112 atoms in the conventional cell
Cell: a = 13.795 Å
Cs ×8; neighbours 24 Cd at 4.00 Å
Cd ×8; neighbours 12 Cd at 2.99 Å
Cd ×96; neighbours 10 Cd at 2.87–3.33 Å, 2 Cs at 4.00 Å
Volume 328.1 Å³ per formula unit, formation energy -0.96 eV per formula unit
Same arrangement of atoms: NaZn13, Be13Y, Be13Eu, Be13Sc


# Crystal structures of Rb3CrH6O6 (±7 meV/atom)

A) P1, 208.2 Å³ per formula unit, energy above the lowest 708 meV/atom; a = 7.423 Å, b = 7.467 Å, c = 7.574 Å, α = 84.5 °, β = 87.0 °, γ = 86.0 °
   Rb: 6 to 7 H at 2.71–3.10 Å, 8 O at 2.86–3.35 Å
   Cr: 6 O at 1.67–2.01 Å
   H: 3 to 4 Rb at 2.71–3.10 Å
   O: 1 Cr at 1.67–2.01 Å, 4 Rb at 2.86–3.35 Å

B) R-3c, 198.5 Å³ per formula unit, energy above the lowest 0 meV/atom; a = 11.043 Å, c = 11.279 Å
   Rb: 8 O at 2.82–3.11 Å
   Cr: 6 O at 2.01 Å
   H: 1 O at 0.96 Å
   O: 1 H at 0.96 Å, 1 Cr at 2.01 Å, 4 Rb at 2.82–3.11 Å


# Crystal structures of Rb2Cu4H5S4O20 (±20 kJ/mol)

1) P1, 462.9 Å³ per formula unit, energy above the lowest 1050.2 kJ/mol
   Rb: 9 to 10 O at 2.76–3.54 Å
   Cu: 4 to 5 O at 1.80–2.29 Å
   H: 1 O at 0.96–1.03 Å
   S: 3 O at 1.43–1.48 Å, 1 S at 2.13 Å
   O: 0 to 1 S at 1.43–1.48 Å, 0 to 2 Rb at 2.76–3.54 Å, 0 to 3 Cu at 1.80–2.29 Å, 0 to 1 H at 0.96–1.03 Å, 0 to 1 O at 1.44–1.45 Å
2) P1, 390.9 Å³ per formula unit, energy above the lowest 0.0 kJ/mol
   Rb: 12 O at 2.78–3.59 Å
   Cu: 6 O at 1.81–2.45 Å
   H: 1 O at 0.97–1.00 Å
   S: 4 O at 1.44–1.53 Å
   O: 0 to 1 S at 1.44–1.53 Å, 0 to 2 Cu at 1.81–2.45 Å, 0 to 3 Rb at 2.78–3.59 Å, 0 to 2 H at 0.97–1.00 Å


# Relaxed crystal structure (±1.2 kcal/mol per atom)

RbMg6Cu
Space group P1 (No. 1), 8 atoms in the conventional cell
Cell: a = 3.214 Å, b = 4.767 Å, c = 13.546 Å, α = 89.29 °, β = 89.90 °, γ = 90.00 °
Rb ×1 at 0.7471 0.5056 0.5622; neighbours 4 Rb at 3.21–4.77 Å, 10 Mg at 3.88–4.30 Å
Mg ×1 at 0.7508 0.9913 0.9957; neighbours 2 Cu at 2.75 Å, 10 Mg at 2.98–3.36 Å
Mg ×1 at 0.2529 0.9988 0.7783; neighbours 8 Mg at 3.03–3.36 Å, 4 Rb at 4.09–4.11 Å
Mg ×1 at 0.2478 0.0139 0.3553; neighbours 1 Cu at 2.64 Å, 6 Mg at 3.21–3.25 Å, 4 Rb at 4.01 Å
Mg ×1 at 0.7487 0.5164 0.2447; neighbours 4 Cu at 2.98–3.21 Å, 8 Mg at 3.04–3.25 Å, 1 Rb at 4.30 Å
Mg ×1 at 0.2505 0.4891 0.0542; neighbours 2 Cu at 2.77–2.80 Å, 10 Mg at 2.98–3.21 Å
Mg ×1 at 0.7526 0.4967 0.8490; neighbours 10 Mg at 3.03–3.21 Å, 1 Rb at 3.88 Å
Cu ×1 at 0.2497 0.9883 0.1606; neighbours 9 Mg at 2.64–3.21 Å, 2 Cu at 3.21 Å
Volume 207.5 Å³ per formula unit, formation energy 21 kcal/mol